## Relaxed crystal structure (computed, from a machine-learned potential, ±0.03 eV per atom)

### CN3S
Space group P1 (No. 1), 10 atoms in the conventional cell
Cell: a = 5.635 Å, b = 6.430 Å, c = 6.653 Å, α = 68.90 °, β = 77.20 °, γ = 66.22 °
C ×1 at 0.5945 0.7783 0.6340; neighbours 1 N at 1.22 Å, 1 S at 1.56 Å
C ×1 at 0.4891 0.2591 0.3476; neighbours 1 N at 1.16 Å, 1 S at 1.70 Å
S ×1 at 0.3818 0.6638 0.6928; neighbours 1 C at 1.56 Å
S ×1 at 0.7846 0.1253 0.4472; neighbours 1 N at 1.69 Å, 1 C at 1.70 Å
N ×1 at 0.2091 0.1772 0.8519; neighbours 1 N at 1.10 Å
N ×1 at 0.7173 0.6786 0.1615; neighbours 1 N at 1.10 Å
N ×1 at 0.7610 0.8431 0.0844; neighbours 1 N at 1.10 Å
N ×1 at 0.0082 0.2766 0.9024; neighbours 1 N at 1.10 Å
N ×1 at 0.7696 0.8554 0.5954; neighbours 1 C at 1.22 Å, 1 S at 1.69 Å
N ×1 at 0.2849 0.3428 0.2829; neighbours 1 C at 1.16 Å
Volume 102.5 Å³ per formula unit, formation energy 1.78 eV per formula unit